Li2NiSi2O6 polymorphs (calculated, from a machine-learned potential, ±7 meV/atom)

a) Pmn2_1, 111.5 Å³ per formula unit, energy above the lowest 37 meV/atom; a = 9.937 Å, b = 7.009 Å, c = 9.606 Å
   Li: 4 to 6 O at 1.79–2.43 Å
   Si: 4 O at 1.59–1.65 Å
   Ni: 6 O at 1.98–2.29 Å
   O: 1 to 2 Si at 1.59–1.65 Å, 0 to 2 Ni at 1.98–2.29 Å, 0 to 3 Li at 1.79–2.43 Å

b) Cc, 123.3 Å³ per formula unit, energy above the lowest 47 meV/atom; a = 5.786 Å, b = 9.499 Å, c = 8.973 Å, β = 91.0 °
   Li: 4 to 5 O at 1.88–2.44 Å
   Si: 4 O at 1.60–1.66 Å
   Ni: 4 O at 1.95–1.99 Å
   O: 1 to 2 Si at 1.60–1.66 Å, 0 to 2 Li at 1.88–2.44 Å, 0 to 1 Ni at 1.95–1.99 Å

c) Fdd2, 120.6 Å³ per formula unit, energy above the lowest 0 meV/atom; a = 7.418 Å, b = 18.800 Å, c = 6.916 Å
   Li: 4 O at 1.88–2.13 Å
   Si: 4 O at 1.60–1.66 Å
   Ni: 4 O at 1.93–1.98 Å
   O: 1 to 2 Si at 1.60–1.66 Å, 1 to 2 Li at 1.88–2.13 Å, 0 to 1 Ni at 1.93–1.98 Å

---

MgNiSi2O6 polymorphs

A) C2/c, 98.9 Å³ per formula unit, relative energy 1 meV/atom; a = 9.337 Å, b = 8.744 Å, c = 4.953 Å, β = 102.0 °
   Mg: 6 O at 2.00–2.29 Å
   Si: 4 O at 1.58–1.67 Å
   Ni: 6 O at 2.03–2.12 Å
   O: 1 to 2 Si at 1.58–1.67 Å, 1 Mg at 2.00–2.29 Å, 0 to 2 Ni at 2.03–2.12 Å

B) Pbca, 101.9 Å³ per formula unit, relative energy 0 meV/atom; a = 5.139 Å, b = 18.128 Å, c = 8.755 Å
   Mg: 6 O at 2.00–2.14 Å
   Si: 4 O at 1.59–1.67 Å
   Ni: 5 O at 1.99–2.28 Å
   O: 1 to 2 Si at 1.59–1.67 Å, 0 to 2 Mg at 2.00–2.14 Å, 0 to 1 Ni at 1.99–2.28 Å

---

Ni2SiO4 polymorphs (±5 kJ/mol)

a) Fd-3m, 64.3 Å³ per formula unit, relative energy 3.5 kJ/mol
   Si: 4 O at 1.65 Å
   Ni: 6 O at 2.05 Å
   O: 1 Si at 1.65 Å, 3 Ni at 2.05 Å

b) Pnma, 69.8 Å³ per formula unit, relative energy 0.0 kJ/mol
   Si: 4 O at 1.61–1.65 Å
   Ni: 6 O at 2.03–2.16 Å
   Ni: 6 O at 2.06–2.10 Å
   O: 1 Si at 1.64 Å, 3 Ni at 2.04–2.16 Å
   O: 1 Si at 1.65 Å, 3 Ni at 2.03–2.06 Å
   O: 1 Si at 1.61 Å, 3 Ni at 2.06–2.09 Å

---

Relaxed crystal structures (±0.05 eV/atom)

### NiSi2P3
Space group Imm2 (No. 44), 12 atoms in the conventional cell
Cell: a = 3.495 Å, b = 11.073 Å, c = 5.293 Å
Si ×4 at 0.0000 0.8349 0.2427; neighbours 4 P at 2.24–2.26 Å
Ni ×2 at 0.5000 0.0000 0.7521; neighbours 4 P at 2.18–2.22 Å
P ×2 at 0.0000 0.0000 0.9991; neighbours 2 Ni at 2.18 Å, 2 Si at 2.24 Å
P ×4 at 0.5000 0.8364 0.5100; neighbours 1 Ni at 2.22 Å, 3 Si at 2.25 Å
Volume 102.4 Å³ per formula unit, formation energy -0.295 eV/atom

### GdNi2
Space group Fd-3m (No. 227), 24 atoms in the conventional cell, origin choice 2
Cell: a = 7.191 Å
Gd ×8 at 0.8750 0.3750 0.3750; neighbours 12 Ni at 2.98 Å, 4 Gd at 3.11 Å
Ni ×16 at 0.5000 0.5000 0.5000; neighbours 6 Ni at 2.54 Å, 6 Gd at 2.98 Å
Volume 46.5 Å³ per formula unit, formation energy -0.396 eV/atom

### Mg6LaNb
Space group Amm2 (No. 38), 16 atoms in the conventional cell
Cell: a = 5.157 Å, b = 6.121 Å, c = 11.962 Å
La ×2 at 0.5000 0.0000 0.1788; neighbours 2 Nb at 3.07 Å, 14 Mg at 3.25–4.28 Å, 2 La at 5.16 Å
Mg ×4 at 0.5000 0.2528 0.4254; neighbours 8 Mg at 3.03–3.31 Å, 2 Nb at 3.23–3.49 Å, 2 La at 3.33–3.39 Å
Mg ×4 at 0.0000 0.7384 0.0784; neighbours 6 Mg at 2.92–3.20 Å, 2 Nb at 3.13 Å, 2 La at 3.26 Å
Mg ×2 at 0.0000 0.0000 0.3448; neighbours 8 Mg at 3.10–3.16 Å, 2 La at 3.25 Å
Mg ×2 at 0.0000 0.5000 0.3060; neighbours 8 Mg at 3.09–3.31 Å, 2 Nb at 3.10 Å, 4 La at 4.28 Å
Nb ×2 at 0.5000 0.5000 0.1627; neighbours 2 La at 3.07 Å, 10 Mg at 3.10–3.49 Å
Volume 188.8 Å³ per formula unit, formation energy 0.212 eV/atom

### Li9Co5Mn2O16
Space group P-1 (No. 2), 32 atoms in the conventional cell
Cell: a = 4.859 Å, b = 5.689 Å, c = 9.907 Å, α = 105.58 °, β = 99.68 °, γ = 90.65 °
Li ×2 at 0.2540 0.8451 0.7302; neighbours 6 O at 1.96–2.39 Å
Li ×2 at 0.2359 0.3967 0.2744; neighbours 6 O at 1.91–2.41 Å
Li ×2 at 0.2459 0.3707 0.7319; neighbours 6 O at 1.97–2.22 Å
Li ×2 at 0.2549 0.8896 0.2647; neighbours 6 O at 1.94–2.26 Å
Li ×1 at 0.0000 0.5000 0.5000; neighbours 6 O at 2.01–2.04 Å
Mn ×1 at 0.0000 0.0000 0.0000; neighbours 6 O at 1.92–2.12 Å
Mn ×1 at 0.0000 0.5000 0.0000; neighbours 6 O at 1.90–1.92 Å
Co ×2 at 0.4995 0.7469 0.9975; neighbours 6 O at 1.92 Å
Co ×2 at 0.5000 0.2520 0.4997; neighbours 6 O at 1.90–1.95 Å
Co ×1 at 0.0000 0.0000 0.5000; neighbours 6 O at 1.88–1.91 Å
O ×2 at 0.1264 0.2012 0.8926; neighbours 2 Mn at 1.92 Å, 1 Co at 1.93 Å, 3 Li at 2.17–2.39 Å
O ×2 at 0.1328 0.7152 0.3899; neighbours 2 Co at 1.88–1.91 Å, 4 Li at 1.94–2.01 Å
O ×2 at 0.6239 0.9544 0.8926; neighbours 2 Co at 1.92 Å, 1 Mn at 1.93 Å, 3 Li at 2.15–2.41 Å
O ×2 at 0.6039 0.4474 0.3861; neighbours 2 Co at 1.90 Å, 4 Li at 1.91–2.04 Å
O ×2 at 0.1365 0.6672 0.8806; neighbours 2 Mn at 1.90–2.12 Å, 1 Co at 1.92 Å, 3 Li at 2.06–2.16 Å
O ×2 at 0.1317 0.1803 0.3880; neighbours 2 Co at 1.88–1.92 Å, 4 Li at 1.94–2.03 Å
O ×2 at 0.6321 0.4471 0.8928; neighbours 1 Mn at 1.90 Å, 2 Co at 1.92 Å, 3 Li at 2.20–2.26 Å
O ×2 at 0.6313 0.9483 0.3904; neighbours 3 Co at 1.91–1.95 Å, 3 Li at 2.00–2.05 Å
Volume 259.6 Å³ per formula unit, formation energy -1.859 eV/atom